## Mixtures of solids and their lowest-energy products at 0 K (calculated)

Gd2Se3 + Rb -> GdSe + RbGdSe2   -1.26 ± 0.2 eV
XeF2 + 2 Na -> Xe + 2 NaF   -10.37 ± 0.1 eV

---

4 Gd2Se3 + 6 Hf -> Gd3Se4 + 5 GdSe + 3 Hf2Se
Formation energies (eV): Gd2Se3 -10.82; Hf 0.00; Gd3Se4 -14.96; GdSe -4.11; Hf2Se -3.02.
ΔE = 1×(-14.96) + 5×(-4.11) + 3×(-3.02) − 4×(-10.82) − 6×(0.00) = -1.29 ± 1 eV

LuI3 + TiI4: no products of lower energy found